# Mixtures of solids and their lowest-energy products at 0 K (computed, from a machine-learned potential)

Ta2O5 + CeO2: no products of lower energy found
3 TiBr4 + 4 Pr = 3 Ti + 4 PrBr3   -16.31 ± 0.4 eV
3 PtCl2 + 2 La = 3 Pt + 2 LaCl3   -18.18 ± 0.2 eV
GaCl3 + OsCl4: no products of lower energy found
H2O + TcO2: no products of lower energy found
2 RbBr + LaBr3 = Rb2LaBr5   -0.34 ± 0.06 eV
NiTe + 2 Cs = Ni + Cs2Te   -3.11 ± 0.15 eV
BF3 + Cu: no products of lower energy found
TmI3 + BaI2: no products of lower energy found
3 Hg2I2 + 2 RhI3 = 2 Rh + 6 HgI2   -0.29 ± 0.4 eV


# Reactions of solids, 0 K

Ta2O5 + 4 BaO → Ba4Ta2O9   -110 ± 6 kcal/mol
3 K2S + Ga2S3 → 2 K3GaS3   -70 ± 7 kcal/mol
5 HgBr2 + TlBr → TlHg5Br11   0 ± 3 kcal/mol
In2S3 + Sb2S3 → 2 InSbS3   -2 ± 5 kcal/mol
2 EuI2 + KI → KEu2I5   -2 ± 1.3 kcal/mol
La2O3 + 2 Bi2O3 → La2Bi4O9   -4 ± 6 kcal/mol
3 Ta2O5 + Er2O3 → 2 ErTa3O9   -43 ± 10 kcal/mol
PdF2 + 2 PbF2 → PdPb2F6   -8 ± 1.5 kcal/mol
2 WO3 + Gd2O3 → Gd2W2O9   -42 ± 5 kcal/mol
4 ZnSe + MnSe → Zn4MnSe5   1 ± 7 kcal/mol